Crystal structure (calculated, from a machine-learned potential, ±0.03 eV/atom)

Fe10O11
Space group P-1 (No. 2), 42 atoms in the conventional cell
Cell: a = 6.686 Å, b = 6.708 Å, c = 10.498 Å, α = 97.71 °, β = 104.56 °, γ = 107.52 °
Fe ×1 at 0.5000 0.0000 0.5000
Fe ×2 at 0.6665 0.9115 0.2700
Fe ×1 at 0.5000 0.0000 0.0000
Fe ×2 at 0.1254 0.1757 0.9512
Fe ×2 at 0.9339 0.2536 0.6830
Fe ×2 at 0.1398 0.1797 0.4512
Fe ×2 at 0.7614 0.3706 0.4094
Fe ×2 at 0.9738 0.2786 0.1905
Fe ×2 at 0.5808 0.4418 0.1368
Fe ×2 at 0.7790 0.3494 0.9107
Fe ×2 at 0.5841 0.4799 0.6430
O ×2 at 0.0927 0.4576 0.3853
O ×2 at 0.9021 0.5325 0.1204
O ×2 at 0.7400 0.6264 0.8552
O ×2 at 0.5479 0.7260 0.5569
O ×2 at 0.7437 0.6573 0.3362
O ×2 at 0.3755 0.7996 0.2991
O ×2 at 0.5524 0.7352 0.0774
O ×2 at 0.1778 0.8924 0.0034
O ×2 at 0.3364 0.8146 0.7861
O ×2 at 0.0238 0.9977 0.7551
O ×2 at 0.1824 0.9134 0.5345
Volume 211.6 Å³ per formula unit, formation energy -1.435 eV/atom

Crystal structures (±3 kJ/mol per atom)

### Fe23O25
Space group P-1 (No. 2), 48 atoms in the conventional cell
Cell: a = 6.757 Å, b = 6.769 Å, c = 11.654 Å, α = 83.71 °, β = 73.25 °, γ = 72.93 °
Fe ×2 at 0.4413 0.2994 0.8346; neighbours 6 O at 2.00–2.28 Å
Fe ×2 at 0.9582 0.7011 0.5628; neighbours 6 O at 2.09–2.23 Å
Fe ×2 at 0.7589 0.6749 0.3581; neighbours 6 O at 2.03–2.20 Å
Fe ×2 at 0.4916 0.0996 0.2831; neighbours 6 O at 2.02–2.26 Å
Fe ×2 at 0.1854 0.4929 0.2013; neighbours 6 O at 2.02–2.32 Å
Fe ×2 at 0.2750 0.1047 0.0850; neighbours 6 O at 1.95–2.16 Å
Fe ×2 at 0.3539 0.6916 0.9528; neighbours 6 O at 2.02–2.22 Å
Fe ×1 at 0.0000 0.5000 0.0000; neighbours 6 O at 2.03–2.23 Å
Fe ×2 at 0.0846 0.0890 0.8756; neighbours 6 O at 1.95–2.14 Å
Fe ×2 at 0.8862 0.1038 0.6773; neighbours 6 O at 2.07–2.25 Å
Fe ×2 at 0.5873 0.5154 0.6083; neighbours 6 O at 2.06–2.21 Å
Fe ×2 at 0.6818 0.1075 0.4754; neighbours 6 O at 2.06–2.23 Å
O ×2 at 0.6059 0.0000 0.0906; neighbours 6 Fe at 2.09–2.26 Å
O ×2 at 0.3253 0.3775 0.0159; neighbours 6 Fe at 2.01–2.22 Å
O ×2 at 0.1021 0.3800 0.8345; neighbours 5 Fe at 2.01–2.20 Å
O ×2 at 0.2044 0.0261 0.7059; neighbours 5 Fe at 1.95–2.22 Å
O ×2 at 0.8097 0.8277 0.7466; neighbours 5 Fe at 1.95–2.23 Å
O ×2 at 0.9211 0.3959 0.6226; neighbours 6 Fe at 2.07–2.21 Å
O ×1 at 0.0000 0.0000 0.5000; neighbours 6 Fe at 2.11–2.15 Å
O ×2 at 0.6488 0.8105 0.5363; neighbours 6 Fe at 2.10–2.20 Å
O ×2 at 0.7196 0.4004 0.4347; neighbours 5 Fe at 2.03–2.17 Å
O ×2 at 0.4428 0.7918 0.3348; neighbours 6 Fe at 2.00–2.23 Å
O ×2 at 0.4933 0.4078 0.2151; neighbours 5 Fe at 2.02–2.15 Å
O ×2 at 0.2306 0.8145 0.1279; neighbours 6 Fe at 2.05–2.32 Å
O ×2 at 0.9829 0.1767 0.0524; neighbours 5 Fe at 2.02–2.23 Å
Volume 487.8 Å³ per formula unit, formation energy -6582 kJ/mol

### FeO
Space group P1 (No. 1), 80 atoms in the conventional cell
Cell: a = 9.097 Å, b = 10.137 Å, c = 10.322 Å, α = 86.02 °, β = 78.85 °, γ = 89.60 °
Fe: neighbours 2 to 6 O at 1.87–2.46 Å, 0 to 2 Fe at 2.50–2.66 Å
O: neighbours 3 to 5 Fe at 1.87–2.46 Å
Volume 23.3 Å³ per formula unit, formation energy -233 kJ/mol

### FeO2
Space group P2/m (No. 10), 24 atoms in the conventional cell
Cell: a = 9.722 Å, b = 2.851 Å, c = 9.767 Å, β = 91.23 °
Fe ×2 at 0.6567 0.0000 0.1691; neighbours 6 O at 1.81–1.91 Å
Fe ×2 at 0.1713 0.0000 0.3535; neighbours 6 O at 1.84–1.88 Å
Fe ×2 at 0.1433 0.5000 0.6661; neighbours 6 O at 1.83–1.89 Å
Fe ×2 at 0.6605 0.5000 0.8484; neighbours 6 O at 1.92–2.12 Å
O ×2 at 0.8498 0.0000 0.2062; neighbours 3 Fe at 1.89 Å
O ×2 at 0.8457 0.0000 0.4549; neighbours 3 Fe at 1.86–1.88 Å
O ×2 at 0.2051 0.0000 0.1690; neighbours 3 Fe at 1.84–1.94 Å
O ×2 at 0.4710 0.0000 0.1683; neighbours 3 Fe at 1.81–1.92 Å
O ×2 at 0.3341 0.5000 0.7014; neighbours 3 Fe at 1.88–1.91 Å
O ×2 at 0.3301 0.5000 0.9520; neighbours 3 Fe at 1.86–1.95 Å
O ×2 at 0.7061 0.5000 0.6371; neighbours 3 Fe at 1.86–2.12 Å
O ×2 at 0.9545 0.5000 0.6625; neighbours 3 Fe at 1.83–1.88 Å
Volume 33.8 Å³ per formula unit, formation energy -350 kJ/mol

### Fe2O3
Space group P1 (No. 1), 30 atoms in the conventional cell
Cell: a = 5.103 Å, b = 5.103 Å, c = 14.250 Å, α = 91.57 °, β = 91.51 °, γ = 119.40 °
Fe ×1 at 0.1874 0.2396 0.7168; neighbours 6 O at 1.93–2.07 Å
Fe ×1 at 0.5389 0.9258 0.8295; neighbours 4 O at 1.83–1.96 Å
Fe ×1 at 0.8225 0.5516 0.7152; neighbours 6 O at 1.90–2.15 Å
Fe ×1 at 0.4486 0.1791 0.3853; neighbours 6 O at 1.90–2.15 Å
Fe ×1 at 0.0742 0.4620 0.2705; neighbours 4 O at 1.83–1.96 Å
Fe ×1 at 0.7602 0.8143 0.3828; neighbours 6 O at 1.93–2.08 Å
Fe ×1 at 0.0774 0.9600 0.1681; neighbours 4 O at 1.84–1.95 Å
Fe ×1 at 0.0408 0.9230 0.9319; neighbours 4 O at 1.84–1.95 Å
Fe ×1 at 0.1579 0.8378 0.5495; neighbours 6 O at 1.96–2.12 Å
Fe ×1 at 0.7114 0.2891 0.0500; neighbours 6 O at 1.96–2.12 Å
Fe ×1 at 0.3829 0.6177 0.0500; neighbours 6 O at 1.96–2.10 Å
Fe ×1 at 0.8124 0.1843 0.5505; neighbours 6 O at 1.94–2.08 Å
O ×1 at 0.1627 0.9106 0.8040; neighbours 4 Fe at 1.91–2.15 Å
O ×1 at 0.8702 0.2553 0.7881; neighbours 3 Fe at 1.83–1.97 Å
O ×1 at 0.5204 0.5749 0.7844; neighbours 3 Fe at 1.84–1.93 Å
O ×1 at 0.0638 0.3201 0.1407; neighbours 4 Fe at 1.92–2.12 Å
O ×1 at 0.7278 0.6328 0.1203; neighbours 3 Fe at 1.84–1.97 Å
O ×1 at 0.4138 0.9623 0.1232; neighbours 3 Fe at 1.84–1.97 Å
O ×1 at 0.3679 0.2726 0.9796; neighbours 3 Fe at 1.84–1.97 Å
O ×1 at 0.0384 0.5867 0.9767; neighbours 3 Fe at 1.84–1.97 Å
O ×1 at 0.6806 0.9367 0.9593; neighbours 4 Fe at 1.92–2.12 Å
O ×1 at 0.8013 0.5046 0.4655; neighbours 4 Fe at 2.04–2.09 Å
O ×1 at 0.0978 0.1104 0.4663; neighbours 4 Fe at 1.98–2.08 Å
O ×1 at 0.4835 0.8852 0.4692; neighbours 4 Fe at 1.94–2.05 Å
O ×1 at 0.4248 0.4802 0.3157; neighbours 3 Fe at 1.84–1.93 Å
O ×1 at 0.0892 0.8381 0.2960; neighbours 4 Fe at 1.91–2.15 Å
O ×1 at 0.7443 0.1309 0.3119; neighbours 3 Fe at 1.83–1.97 Å
O ×1 at 0.4953 0.1979 0.6347; neighbours 4 Fe at 2.05–2.12 Å
O ×1 at 0.8892 0.9011 0.6338; neighbours 4 Fe at 1.98–2.07 Å
O ×1 at 0.1145 0.5155 0.6307; neighbours 4 Fe at 1.94–2.05 Å
Volume 53.8 Å³ per formula unit, formation energy -777 kJ/mol

### FeO2
Space group Pnma (No. 62), 12 atoms in the conventional cell
Cell: a = 9.132 Å, b = 2.837 Å, c = 4.437 Å
Fe ×4 at 0.6360 0.7500 0.5208; neighbours 6 O at 1.84–1.89 Å
O ×4 at 0.4635 0.7500 0.2847; neighbours 3 Fe at 1.89 Å
O ×4 at 0.2829 0.7500 0.6941; neighbours 3 Fe at 1.84–1.86 Å
Volume 28.7 Å³ per formula unit, formation energy -356 kJ/mol

### Fe2O3
Space group P1 (No. 1), 80 atoms in the conventional cell
Cell: a = 9.358 Å, b = 10.134 Å, c = 10.418 Å, α = 77.18 °, β = 81.30 °, γ = 81.26 °
Fe: neighbours 4 to 6 O at 1.81–2.54 Å
O: neighbours 2 to 4 Fe at 1.81–2.54 Å
Volume 59.1 Å³ per formula unit, formation energy -730 kJ/mol